# Relaxed crystal structures (calculated, from a machine-learned potential, ±0.03 eV/atom)

### SrAl2B2O7
Space group R-3c (No. 167), 72 atoms in the conventional cell
Cell: a = 4.892 Å, c = 47.918 Å
Sr ×6 at 0.0000 0.0000 0.0000
Al ×12 at 0.0000 0.0000 0.2151
B ×12 at 0.0000 0.0000 0.1327
O ×36 at 0.7542 0.6958 0.1340
O ×6 at 0.6667 0.3333 0.0833
Volume 165.5 Å³ per formula unit, formation energy -3.208 eV/atom

---

### SrAlBO4
Space group Pccn (No. 56), 56 atoms in the conventional cell
Cell: a = 8.856 Å, b = 14.158 Å, c = 5.784 Å
Sr ×8 at 0.0818 0.1505 0.7116
Al ×8 at 0.7093 0.0717 0.8728
B ×8 at 0.4029 0.4130 0.2138
O ×8 at 0.7087 0.9572 0.4162
O ×8 at 0.8041 0.1250 0.6439
O ×8 at 0.3840 0.3199 0.2644
O ×8 at 0.5269 0.4624 0.2814
Volume 90.6 Å³ per formula unit, formation energy -3.196 eV/atom

---

### TbAl3B4O12
Space group C2/c (No. 15), 80 atoms in the conventional cell
Cell: a = 7.183 Å, b = 9.288 Å, c = 11.015 Å, β = 103.05 °
Tb ×4 at 0.0000 0.9648 0.2500
Al ×8 at 0.0557 0.7511 0.5285
Al ×4 at 0.0000 0.4119 0.2500
B ×8 at 0.1934 0.6878 0.2220
B ×8 at 0.7505 0.4716 0.0040
O ×8 at 0.9077 0.0959 0.0662
O ×8 at 0.8406 0.2648 0.2954
O ×8 at 0.0604 0.7633 0.1386
O ×8 at 0.7513 0.3800 0.4986
O ×8 at 0.1896 0.5427 0.2397
O ×8 at 0.9019 0.3959 0.0732
Volume 179.0 Å³ per formula unit, formation energy -3.218 eV/atom